## Polymorphs of Li3CrVH2P2O10 (calculated, machine-learned potential, ±3 kcal/mol)

a) P1, 214.4 Å³ per formula unit, relative energy 179.9 kcal/mol; a = 5.567 Å, b = 5.938 Å, c = 6.849 Å, α = 82.2 °, β = 72.9 °, γ = 86.8 °
   Li: 4 to 5 O at 1.92–2.40 Å
   V: 4 O at 1.64–2.02 Å
   Cr: 5 O at 1.91–1.96 Å
   P: 1 H at 1.38 Å, 3 O at 1.49–1.58 Å
   H: 1 P at 1.38 Å
   O: 0 to 1 V at 1.64–2.02 Å, 0 to 1 Cr at 1.91–1.96 Å, 1 to 2 Li at 1.92–2.40 Å, 0 to 1 P at 1.49–1.58 Å, 0 to 1 O at 1.47 Å

b) P1, 226.3 Å³ per formula unit, relative energy 342.6 kcal/mol; a = 5.115 Å, b = 6.998 Å, c = 7.185 Å, α = 110.5 °, β = 105.7 °, γ = 95.9 °
   Li: 3 to 4 O at 1.79–2.04 Å
   V: 2 H at 1.75–2.04 Å, 4 O at 1.88–2.08 Å
   Cr: 5 O at 1.67–1.97 Å
   P: 1 H at 1.41–1.60 Å, 2 to 3 O at 1.49–1.60 Å
   H: 1 P at 1.41–1.60 Å, 1 V at 1.75–2.04 Å
   O: 0 to 1 O at 1.47 Å, 0 to 1 Cr at 1.67–1.97 Å, 0 to 1 V at 1.88–2.08 Å, 0 to 1 P at 1.49–1.60 Å, 0 to 2 Li at 1.79–2.04 Å

c) P1, 178.9 Å³ per formula unit, relative energy 0.0 kcal/mol; a = 5.088 Å, b = 5.460 Å, c = 7.350 Å, α = 110.7 °, β = 106.3 °, γ = 95.6 °
   Li: 4 to 6 O at 1.92–2.48 Å
   V: 6 O at 2.09–2.19 Å
   Cr: 6 O at 1.95–2.04 Å
   P: 4 O at 1.51–1.56 Å
   H: 1 O at 0.97 Å
   O: 0 to 1 H at 0.97 Å, 1 to 2 Li at 1.92–2.48 Å, 0 to 1 Cr at 1.95–2.04 Å, 0 to 1 V at 2.09–2.19 Å, 0 to 1 P at 1.51–1.56 Å